# Relaxed crystal structures (computed, machine-learned potential, ±5 kJ/mol per atom)

NaPb4H3B10O21
Space group Pc (No. 7), 78 atoms in the conventional cell
Cell: a = 6.520 Å, b = 11.532 Å, c = 12.901 Å, β = 119.27 °
Na ×2 at 0.4028 0.7738 0.9911; neighbours 6 O at 2.28–2.72 Å
B ×2 at 0.1112 0.4910 0.0031; neighbours 3 O at 1.34–1.37 Å
B ×2 at 0.1184 0.0096 0.9953; neighbours 3 O at 1.37 Å
B ×2 at 0.5122 0.9589 0.1594; neighbours 4 O at 1.46–1.48 Å
B ×2 at 0.1814 0.5360 0.8360; neighbours 4 O at 1.45–1.50 Å
B ×2 at 0.2101 0.0489 0.2074; neighbours 4 O at 1.44–1.50 Å
B ×2 at 0.7835 0.4553 0.7946; neighbours 4 O at 1.46–1.50 Å
B ×2 at 0.7005 0.7657 0.2471; neighbours 3 O at 1.34–1.38 Å
B ×2 at 0.2188 0.7314 0.7605; neighbours 3 O at 1.36–1.38 Å
B ×2 at 0.3943 0.4408 0.2236; neighbours 4 O at 1.43–1.50 Å
B ×2 at 0.9485 0.0618 0.7681; neighbours 4 O at 1.42–1.50 Å
H ×2 at 0.6722 0.6574 0.5370; neighbours 1 Pb at 1.67 Å
H ×2 at 0.2972 0.2559 0.0294
H ×2 at 0.2487 0.2469 0.9642
Pb ×2 at 0.7445 0.1915 0.2942; neighbours 8 O at 2.32–3.06 Å
Pb ×2 at 0.1016 0.2871 0.6786; neighbours 7 O at 2.33–2.94 Å
Pb ×2 at 0.6382 0.9508 0.4638; neighbours 7 O at 2.23–2.96 Å
Pb ×2 at 0.6718 0.5125 0.5374; neighbours 1 H at 1.67 Å, 7 O at 1.93–2.90 Å
O ×2 at 0.3415 0.9707 0.0309; neighbours 2 B at 1.37–1.48 Å, 1 Na at 2.40 Å, 1 Pb at 2.64 Å
O ×2 at 0.2694 0.5164 0.9659; neighbours 2 B at 1.37–1.50 Å, 1 Pb at 2.34 Å
O ×2 at 0.4535 0.0371 0.2304; neighbours 2 B at 1.46 Å, 2 Pb at 2.43–2.82 Å
O ×2 at 0.9779 0.4625 0.7678; neighbours 2 B at 1.45–1.47 Å, 2 Pb at 2.64–2.71 Å
O ×2 at 0.6995 0.1403 0.4555; neighbours 1 O at 1.50 Å, 2 Pb at 2.23–2.32 Å, 1 Na at 2.41 Å
O ×2 at 0.7179 0.3468 0.5512; neighbours 2 Pb at 1.93–2.33 Å, 1 Na at 2.28 Å
O ×2 at 0.0574 0.9434 0.5748; neighbours 2 B at 1.38–1.50 Å, 1 Pb at 2.39 Å
O ×2 at 0.8770 0.5163 0.4233; neighbours 2 B at 1.36–1.50 Å, 1 Pb at 2.43 Å
O ×2 at 0.9523 0.9852 0.3774; neighbours 2 B at 1.37–1.50 Å, 2 Pb at 2.69–2.80 Å
O ×2 at 0.1723 0.5188 0.6185; neighbours 2 B at 1.34–1.49 Å, 2 Pb at 2.88–2.90 Å
O ×2 at 0.5069 0.8367 0.1911; neighbours 2 B at 1.38–1.47 Å, 1 Na at 2.44 Å, 1 Pb at 2.94 Å
O ×2 at 0.1239 0.6605 0.8120; neighbours 2 B at 1.38–1.48 Å, 1 Na at 2.50 Å, 1 Pb at 2.92 Å
O ×2 at 0.1730 0.8461 0.7608; neighbours 2 B at 1.36–1.47 Å, 1 Na at 2.72 Å, 1 Pb at 3.06 Å
O ×2 at 0.6707 0.6577 0.2748; neighbours 2 B at 1.34–1.46 Å
O ×2 at 0.3680 0.3114 0.2242; neighbours 2 B at 1.36–1.50 Å, 1 Pb at 2.57 Å
O ×2 at 0.9160 0.1900 0.7717; neighbours 2 B at 1.38–1.50 Å, 1 Pb at 2.36 Å
O ×2 at 0.9543 0.8296 0.0065; neighbours 1 O at 1.50 Å, 2 Pb at 2.36–2.40 Å
O ×2 at 0.6056 0.4615 0.2180; neighbours 2 B at 1.43–1.46 Å, 1 Pb at 2.59 Å
O ×2 at 0.1556 0.0490 0.7590; neighbours 2 B at 1.42–1.44 Å, 2 Pb at 2.90–2.96 Å
O ×2 at 0.7382 0.9914 0.1700; neighbours 2 B at 1.46 Å, 2 Pb at 2.50–2.80 Å
O ×2 at 0.3872 0.5073 0.8253; neighbours 2 B at 1.45 Å, 1 Pb at 2.45 Å
Volume 423.1 Å³ per formula unit, formation energy -7696 kJ/mol

Sr5Sn2As6
Space group Pbam (No. 55), 26 atoms in the conventional cell
Cell: a = 12.422 Å, b = 14.069 Å, c = 4.223 Å
Sr ×4 at 0.6217 0.2582 0.5000; neighbours 6 As at 3.09–3.20 Å, 2 Sn at 3.65 Å, 6 Sr at 3.72–4.59 Å
Sr ×4 at 0.8708 0.4321 0.5000; neighbours 7 As at 3.27–3.36 Å, 7 Sr at 3.74–4.70 Å, 2 Sn at 3.76 Å
Sr ×2 at 0.5000 0.5000 0.5000; neighbours 6 As at 3.18–3.21 Å, 4 Sn at 3.70 Å, 6 Sr at 3.72–4.70 Å
Sn ×4 at 0.7860 0.1047 0.0000; neighbours 4 As at 2.60–2.68 Å, 6 Sr at 3.65–3.76 Å
As ×4 at 0.5770 0.1031 0.0000; neighbours 1 Sn at 2.60 Å, 6 Sr at 3.09–3.36 Å
As ×4 at 0.6702 0.4227 0.0000; neighbours 1 Sn at 2.62 Å, 6 Sr at 3.18–3.27 Å
As ×4 at 0.8690 0.1963 0.5000; neighbours 2 Sn at 2.68 Å, 4 Sr at 3.19–3.32 Å
Volume 369.1 Å³ per formula unit, formation energy -1319 kJ/mol

Ce3SnN
Space group Imm2 (No. 44), 10 atoms in the conventional cell
Cell: a = 4.404 Å, b = 5.050 Å, c = 11.920 Å
Ce ×2 at 0.0000 0.5000 0.2360; neighbours 2 N at 2.41 Å, 8 Ce at 3.41–3.90 Å, 4 Sn at 3.48–4.12 Å
Ce ×2 at 0.5000 0.5000 0.9655; neighbours 1 N at 2.25 Å, 4 Sn at 3.35 Å, 8 Ce at 3.61–4.03 Å
Ce ×2 at 0.5000 0.0000 0.1822; neighbours 2 N at 2.55 Å, 8 Ce at 3.41–4.03 Å, 4 Sn at 3.42–4.19 Å
Sn ×2 at 0.0000 0.0000 0.9624; neighbours 12 Ce at 3.35–4.19 Å
N ×2 at 0.5000 0.5000 0.1540; neighbours 5 Ce at 2.25–2.55 Å
Volume 132.5 Å³ per formula unit, formation energy -450 kJ/mol